Crystal structures of FeP4O11 (computed, ±7 meV/atom)

1) P2_1/c, 210.8 Å³ per formula unit, relative energy 2 meV/atom; a = 8.109 Å, b = 12.303 Å, c = 11.155 Å, β = 130.7 °
   Fe: 6 O at 2.07–2.16 Å
   P: 4 O at 1.45–1.63 Å
   O: 1 to 2 P at 1.45–1.63 Å, 0 to 1 Fe at 2.07–2.16 Å

2) P2_1/c, 208.0 Å³ per formula unit, relative energy 0 meV/atom; a = 5.329 Å, b = 22.269 Å, c = 7.423 Å, β = 109.2 °
   Fe: 6 O at 2.06–2.16 Å
   P: 4 O at 1.45–1.62 Å
   O: 1 to 2 P at 1.45–1.62 Å, 0 to 1 Fe at 2.06–2.16 Å

3) P-1, 198.8 Å³ per formula unit, relative energy 2 meV/atom; a = 9.133 Å, b = 9.186 Å, c = 10.624 Å, α = 108.9 °, β = 107.9 °, γ = 91.0 °
   Fe: 6 O at 2.02–2.25 Å
   P: 4 O at 1.45–1.63 Å
   O: 1 to 2 P at 1.45–1.63 Å, 0 to 1 Fe at 2.02–2.25 Å

Crystal structures of FeP4O12

a) C2/c, 214.3 Å³ per formula unit, relative energy 0 meV/atom; a = 15.333 Å, b = 7.357 Å, c = 9.368 Å, β = 125.8 °
   Fe: 6 O at 1.97–2.02 Å
   P: 4 O at 1.48–1.59 Å
   O: 1 to 2 P at 1.48–1.59 Å, 0 to 1 Fe at 1.97–2.02 Å
b) P2_1/c, 234.7 Å³ per formula unit, relative energy 26 meV/atom; a = 7.986 Å, b = 9.011 Å, c = 15.231 Å, β = 121.1 °
   Fe: 6 O at 1.91–2.04 Å
   P: 4 O at 1.45–1.63 Å
   O: 1 to 2 P at 1.45–1.63 Å, 0 to 1 Fe at 1.91–2.04 Å
c) C2/c, 212.5 Å³ per formula unit, relative energy 22 meV/atom; a = 11.566 Å, b = 8.715 Å, c = 9.408 Å, β = 116.3 °
   Fe: 6 O at 1.97–2.01 Å
   P: 4 O at 1.47–1.60 Å
   O: 1 to 2 P at 1.47–1.60 Å, 0 to 1 Fe at 1.97–2.01 Å

Crystal structures of FeP5O15

a) P-1, 275.8 Å³ per formula unit, relative energy 40 meV/atom; a = 4.998 Å, b = 8.103 Å, c = 13.688 Å, α = 89.9 °, β = 90.0 °, γ = 84.3 °
   Fe: 6 O at 1.83–2.00 Å
   P: 4 O at 1.44–1.61 Å
   O: 1 to 2 P at 1.44–1.61 Å, 0 to 1 Fe at 1.83–2.00 Å
b) P2_1/m, 292.8 Å³ per formula unit, relative energy 0 meV/atom; a = 5.078 Å, b = 13.558 Å, c = 8.844 Å, β = 105.9 °
   Fe: 6 O at 1.97–2.01 Å
   P: 4 O at 1.48–1.60 Å
   O: 1 to 2 P at 1.48–1.60 Å, 0 to 1 Fe at 1.97–2.01 Å